Lowest-energy products of mixtures of solids, 0 K (computed)

PdSe2 + RuSe2: no products of lower energy found
InBr3 + PrBr3: no products of lower energy found
BiBr3 + FeBr3: no products of lower energy found

XeF6 + ErF3: no products of lower energy found
EuI2 + FeI2: no products of lower energy found
4 Cs2O + Mo -> 6 Cs + Cs2MoO4   -1.70 ± 0.3 eV
3 PdF2 + 2 Tb -> 3 Pd + 2 TbF3   -24.00 ± 0.2 eV
GdCl3 + Os: no products of lower energy found
ZnTe + 2 Pd -> PdTe + PdZn   -0.88 ± 0.15 eV
ReS2 + Ru -> Re + RuS2   -0.26 ± 0.14 eV
2 PCl5 + 5 Cd -> 2 P + 5 CdCl2   -11.37 ± 0.3 eV
2 XeF6 + 3 Pt -> 2 Xe + 3 PtF4   -11.85 ± 0.3 eV
SrS + MgS: no products of lower energy found

6 MnBr2 + 7 Zr = 4 ZrBr3 + 3 ZrMn2   -305 ± 50 kJ/mol
IrCl3 + Cr = Ir + CrCl3   -296 ± 10 kJ/mol
AcBr3 + ScBr3: no products of lower energy found
Pm2O3 + MoO2: no products of lower energy found
EuO + HfO2 = EuHfO3   -53 ± 8 kJ/mol
2 RhI3 + 3 Eu = 2 Rh + 3 EuI2   -1416 ± 20 kJ/mol
SiI4 + MgI2: no products of lower energy found
P2O5 + Pt: no products of lower energy found
RuSe2 + PuSe2: no products of lower energy found
Pr2Te3 + GeTe = Ge + 2 PrTe2   -29 ± 30 kJ/mol

4 AgF + Pu = 4 Ag + PuF4
Formation energies (kcal/mol): AgF -48.8; Pu 0.0; Ag 0.0; PuF4 -438.0.
ΔE = 4×(0.0) + 1×(-438.0) − 4×(-48.8) − 1×(0.0) ≈ -243 ± 4 kcal/mol

RuCl3 + Pr = Ru + PrCl3
Formation energies (kcal/mol): RuCl3 -61.4001; Pr 0.0000; Ru 0.0000; PrCl3 -248.8980.
ΔE = 1×(0.0000) + 1×(-248.8980) − 1×(-61.4001) − 1×(0.0000) ≈ -187 ± 2 kcal/mol